## Crystal structure (computed, from a machine-learned potential, ±0.7 kcal/mol per atom)

LiMg6YO8
Space group P4/mmm (No. 123), 16 atoms in the conventional cell
Cell: a = 4.297 Å, c = 8.682 Å
Li ×1 at 0.0000 0.0000 0.5000; neighbours 6 O at 2.14 Å
Y ×1 at 0.0000 0.0000 0.0000; neighbours 6 O at 2.15–2.20 Å
Mg ×1 at 0.5000 0.5000 0.0000; neighbours 6 O at 2.14 Å
Mg ×1 at 0.5000 0.5000 0.5000; neighbours 6 O at 2.15–2.20 Å
Mg ×4 at 0.5000 0.0000 0.7256; neighbours 6 O at 1.96–2.38 Å
O ×2 at 0.0000 0.0000 0.7465; neighbours 1 Li at 2.14 Å, 4 Mg at 2.16 Å, 1 Y at 2.20 Å
O ×2 at 0.5000 0.5000 0.7532; neighbours 6 Mg at 2.14–2.20 Å
O ×2 at 0.5000 0.0000 0.0000; neighbours 4 Mg at 2.15–2.38 Å, 2 Y at 2.15 Å
O ×2 at 0.5000 0.0000 0.5000; neighbours 4 Mg at 1.96–2.15 Å, 2 Li at 2.15 Å
Volume 160.3 Å³ per formula unit, formation energy −1125 kcal/mol
Same arrangement of atoms: CaMg6CoO8, Mg6ZnYO8, LiMg6FeO8, RbMg6WO8

* * *

## Crystal structures (±1.2 kcal/mol per atom)

### Li2MgZrO4
Space group I-4m2 (No. 119), 16 atoms in the conventional cell
Cell: a = 4.194 Å, c = 8.908 Å
Li ×2 at 0.0000 0.5000 0.7500
Li ×2 at 0.0000 0.0000 0.5000
Mg ×2 at 0.5000 0.5000 0.5000
Zr ×2 at 0.0000 0.5000 0.2500
O ×4 at 0.5000 0.0000 0.5186
O ×4 at 0.5000 0.5000 0.2632
Volume 78.3 Å³ per formula unit, formation energy -560 kcal/mol
Same arrangement of atoms: Li2CrFeO4, Li2CoSnO4, Ag2BiSnS4, Li2CoFeO4

### LiMgP
Space group F-43m (No. 216), 12 atoms in the conventional cell
Cell: a = 5.962 Å
Li ×4 at 0.2500 0.2500 0.2500
Mg ×4 at 0.7500 0.7500 0.7500
P ×4 at 0.0000 0.0000 0.0000
Volume 53.0 Å³ per formula unit, formation energy -62 kcal/mol
Same arrangement of atoms: ZrRhBi, CrRuIr, AuCdSn, KSrSb

### Li2MgPb
Space group Fm-3m (No. 225), 16 atoms in the conventional cell
Cell: a = 6.688 Å
Li ×8 at 0.2500 0.2500 0.7500
Mg ×4 at 0.5000 0.0000 0.0000
Pb ×4 at 0.0000 0.0000 0.0000
Volume 74.8 Å³ per formula unit, formation energy -28 kcal/mol
Same arrangement of atoms: CaLuHg2, Be2MnOs, YAu2Sn, PrHoIn2

### LiMgPdSb
Space group F-43m (No. 216), 16 atoms in the conventional cell
Cell: a = 6.449 Å
Li ×4 at 0.7500 0.7500 0.7500
Mg ×4 at 0.5000 0.0000 0.5000
Sb ×4 at 0.0000 0.0000 0.5000
Pd ×4 at 0.7500 0.7500 0.2500
Volume 67.1 Å³ per formula unit, formation energy -59 kcal/mol
Same arrangement of atoms: TiCoNiSn, TiFeCoAs, MnFeCoGe, VFeCoGa

### LiMgPdSn
Space group F-43m (No. 216), 16 atoms in the conventional cell
Cell: a = 6.405 Å
Li ×4 at 0.0000 0.0000 0.5000
Mg ×4 at 0.7500 0.7500 0.2500
Sn ×4 at 0.2500 0.7500 0.2500
Pd ×4 at 0.0000 0.5000 0.5000
Volume 65.7 Å³ per formula unit, formation energy -58 kcal/mol
Same arrangement of atoms: MnFeCoGa, VFeCoAl, TiFeCoAl, VFeCoGe

### LiMgPtSn
Space group F-43m (No. 216), 16 atoms in the conventional cell
Cell: a = 6.387 Å
Li ×4 at 0.0000 0.0000 0.0000
Mg ×4 at 0.2500 0.7500 0.7500
Sn ×4 at 0.2500 0.7500 0.2500
Pt ×4 at 0.5000 0.5000 0.5000
Volume 65.1 Å³ per formula unit, formation energy -63 kcal/mol
Same arrangement of atoms: TiFeCoAs, MnPdAgIn, MnFeCoGa, CrFeCoSi